Relaxed crystal structures (calculated, ±0.05 eV/atom)

### Sc2AuZn
Space group Fm-3m (No. 225), 16 atoms in the conventional cell
Cell: a = 6.694 Å
Sc ×8 at 0.2500 0.2500 0.7500; neighbours 4 Au at 2.90 Å, 4 Zn at 2.90 Å, 6 Sc at 3.35 Å
Zn ×4 at 0.0000 0.0000 0.5000; neighbours 8 Sc at 2.90 Å
Au ×4 at 0.5000 0.0000 0.5000; neighbours 8 Sc at 2.90 Å
Volume 75.0 Å³ per formula unit, formation energy -0.587 eV/atom
Same arrangement of atoms: BeSc2Tc, LiGd2Os, LiTm2Ga, Th2SbTe

### SeS7
Space group P1 (No. 1), 24 atoms in the conventional cell
Cell: a = 4.623 Å, b = 9.164 Å, c = 14.522 Å, α = 90.08 °, β = 90.14 °, γ = 90.47 °
Se ×1 at 0.5145 0.8266 0.3841; neighbours 2 S at 2.20 Å
Se ×1 at 0.4806 0.1733 0.3837; neighbours 2 S at 2.20 Å
Se ×1 at 0.0194 0.6708 0.1152; neighbours 2 S at 2.20 Å
S ×1 at 0.2512 0.7783 0.5070; neighbours 1 S at 2.06 Å, 1 Se at 2.21 Å
S ×1 at 0.7427 0.2260 0.5067; neighbours 1 S at 2.06 Å, 1 Se at 2.21 Å
S ×1 at 0.7509 0.7160 0.9929; neighbours 1 S at 2.06 Å, 1 Se at 2.21 Å
S ×1 at 0.2439 0.2766 0.9987; neighbours 2 S at 2.06 Å
S ×1 at 0.7510 0.6223 0.3601; neighbours 1 S at 2.06 Å, 1 Se at 2.20 Å
S ×1 at 0.2398 0.3756 0.3573; neighbours 1 S at 2.06 Å, 1 Se at 2.20 Å
S ×1 at 0.2552 0.8778 0.1373; neighbours 1 S at 2.07 Å, 1 Se at 2.20 Å
S ×1 at 0.7574 0.1291 0.1367; neighbours 2 S at 2.06 Å
S ×1 at 0.2529 0.3704 0.6424; neighbours 2 S at 2.06 Å
S ×1 at 0.7443 0.6292 0.6398; neighbours 2 S at 2.06 Å
S ×1 at 0.7547 0.1298 0.8613; neighbours 2 S at 2.06 Å
S ×1 at 0.2426 0.8734 0.8616; neighbours 2 S at 2.06 Å
S ×1 at 0.9924 0.3174 0.1129; neighbours 2 S at 2.06 Å
S ×1 at 0.4856 0.1831 0.6192; neighbours 2 S at 2.06 Å
S ×1 at 0.5138 0.8180 0.6192; neighbours 2 S at 2.06 Å
S ×1 at 0.9884 0.3187 0.8853; neighbours 2 S at 2.06 Å
S ×1 at 0.0129 0.6821 0.8804; neighbours 2 S at 2.06 Å
S ×1 at 0.4981 0.4994 0.2716; neighbours 2 S at 2.06 Å
S ×1 at 0.0050 0.0031 0.2240; neighbours 2 S at 2.07 Å
S ×1 at 0.5025 0.5006 0.7280; neighbours 2 S at 2.07 Å
S ×1 at 0.0002 0.0023 0.7745; neighbours 2 S at 2.06 Å
Volume 205.1 Å³ per formula unit, formation energy 0.016 eV/atom

### Lu2H16S3O20
Space group Cc (No. 9), 164 atoms in the conventional cell
Cell: a = 13.258 Å, b = 6.603 Å, c = 17.730 Å, β = 96.52 °
Lu ×4 at 0.3283 0.4912 0.6088; neighbours 8 O at 2.22–2.53 Å
Lu ×4 at 0.1606 0.9769 0.8896; neighbours 8 O at 2.24–2.54 Å
H ×4 at 0.0992 0.5319 0.5967; neighbours 1 O at 0.97 Å
H ×4 at 0.3896 0.0127 0.9021; neighbours 1 O at 0.97 Å
H ×4 at 0.1209 0.4284 0.5209; neighbours 1 O at 0.97 Å
H ×4 at 0.3706 0.9090 0.9783; neighbours 1 O at 0.97 Å
H ×4 at 0.2750 0.5234 0.7604; neighbours 1 O at 0.98 Å
H ×4 at 0.2170 0.9755 0.7390; neighbours 1 O at 0.98 Å
H ×4 at 0.1714 0.5757 0.7093; neighbours 1 O at 0.98 Å
H ×4 at 0.3224 0.0112 0.7881; neighbours 1 O at 0.98 Å
H ×4 at 0.1196 0.2695 0.7576; neighbours 1 H at 0.74 Å
H ×4 at 0.0746 0.2028 0.7562; neighbours 1 H at 0.74 Å
H ×4 at 0.0334 0.8519 0.5386; neighbours 1 O at 0.99 Å
H ×4 at 0.4568 0.3452 0.9626; neighbours 1 O at 0.99 Å
H ×4 at 0.0423 0.1277 0.6379; neighbours 1 O at 0.98 Å
H ×4 at 0.4491 0.6261 0.8680; neighbours 1 O at 0.98 Å
H ×4 at 0.4752 0.8201 0.6464; neighbours 1 O at 0.97 Å
H ×4 at 0.0193 0.3115 0.8584; neighbours 1 O at 0.97 Å
S ×4 at 0.2690 0.5152 0.4107; neighbours 4 O at 1.46–1.49 Å
S ×4 at 0.2224 0.0052 0.0858; neighbours 4 O at 1.46–1.49 Å
S ×4 at 0.4907 0.2014 0.7478; neighbours 4 O at 1.47 Å
O ×4 at 0.3374 0.5433 0.4827; neighbours 1 S at 1.49 Å, 1 Lu at 2.28 Å
O ×4 at 0.1525 0.0367 0.0147; neighbours 1 S at 1.49 Å, 1 Lu at 2.27 Å
O ×4 at 0.2063 0.6944 0.3940; neighbours 1 S at 1.46 Å, 1 Lu at 2.25 Å
O ×4 at 0.2923 0.1749 0.0992; neighbours 1 S at 1.46 Å, 1 Lu at 2.26 Å
O ×4 at 0.2015 0.3433 0.4205; neighbours 1 S at 1.47 Å, 1 Lu at 2.24 Å
O ×4 at 0.2822 0.8225 0.0760; neighbours 1 S at 1.47 Å, 1 Lu at 2.22 Å
O ×4 at 0.3330 0.4793 0.3503; neighbours 1 S at 1.46 Å
O ×4 at 0.1598 0.9850 0.1480; neighbours 1 S at 1.46 Å
O ×4 at 0.4095 0.3289 0.7097; neighbours 1 S at 1.47 Å, 1 Lu at 2.25 Å
O ×4 at 0.0662 0.8321 0.7914; neighbours 1 S at 1.47 Å, 1 Lu at 2.24 Å
O ×4 at 0.0393 0.5885 0.6900; neighbours 1 S at 1.47 Å
O ×4 at 0.4489 0.0592 0.8003; neighbours 1 S at 1.47 Å
O ×4 at 0.1510 0.5075 0.5634; neighbours 2 H at 0.97 Å, 1 Lu at 2.40 Å
O ×4 at 0.3388 0.9869 0.9359; neighbours 2 H at 0.97 Å, 1 Lu at 2.41 Å
O ×4 at 0.2415 0.5317 0.7084; neighbours 2 H at 0.98 Å, 1 Lu at 2.23 Å
O ×4 at 0.2520 0.9700 0.7905; neighbours 2 H at 0.98 Å, 1 Lu at 2.24 Å
O ×4 at 0.0231 0.2078 0.4507; neighbours 1 H at 0.99 Å, 1 Lu at 2.54 Å
O ×4 at 0.4669 0.6972 0.0516; neighbours 1 H at 0.99 Å, 1 Lu at 2.53 Å
O ×4 at 0.4741 0.6843 0.6256; neighbours 2 H at 0.97 Å, 1 Lu at 2.31 Å
O ×4 at 0.0166 0.1825 0.8841; neighbours 2 H at 0.97 Å, 1 Lu at 2.34 Å
Volume 385.5 Å³ per formula unit, formation energy -1.500 eV/atom

### CuSb2ClO3
Space group Cmc2_1 (No. 36), 112 atoms in the conventional cell
Cell: a = 7.749 Å, b = 13.451 Å, c = 18.334 Å
Cu ×8 at 0.2628 0.0027 0.2672; neighbours 1 O at 2.28 Å, 3 Cl at 2.30–2.33 Å
Cu ×4 at 0.0000 0.2443 0.2232; neighbours 1 O at 2.13 Å, 3 Cl at 2.32 Å
Cu ×4 at 0.0000 0.2536 0.7763; neighbours 1 O at 2.14 Å, 3 Cl at 2.32–2.34 Å
Sb ×8 at 0.2643 0.1593 0.4176; neighbours 3 O at 1.96–2.00 Å
Sb ×4 at 0.5000 0.4159 0.4200; neighbours 3 O at 1.99 Å
Sb ×8 at 0.2643 0.3382 0.5820; neighbours 3 O at 1.96–2.00 Å
Sb ×4 at 0.0000 0.4205 0.0796; neighbours 3 O at 1.99 Å
Sb ×4 at 0.0000 0.4250 0.4165; neighbours 3 O at 1.97–1.98 Å
Sb ×4 at 0.5000 0.4304 0.0830; neighbours 3 O at 1.96–1.99 Å
Cl ×4 at 0.5000 0.0879 0.2239; neighbours 3 Cu at 2.31–2.34 Å
Cl ×4 at 0.0000 0.0856 0.2737; neighbours 3 Cu at 2.33 Å
Cl ×8 at 0.2506 0.1668 0.7495; neighbours 3 Cu at 2.30–2.32 Å
O ×8 at 0.1869 0.3565 0.0217; neighbours 2 Sb at 1.96–1.99 Å
O ×4 at 0.5000 0.4576 0.9763; neighbours 2 Sb at 1.99 Å
O ×4 at 0.5000 0.0461 0.0217; neighbours 2 Sb at 1.97–2.00 Å
O ×8 at 0.6887 0.3514 0.4764; neighbours 2 Sb at 1.98 Å
O ×8 at 0.3140 0.0193 0.3890; neighbours 2 Sb at 1.98 Å, 1 Cu at 2.28 Å
O ×8 at 0.6882 0.4773 0.6069; neighbours 2 Sb at 1.96 Å
O ×4 at 0.5000 0.2046 0.3887; neighbours 2 Sb at 2.00 Å, 1 Cu at 2.14 Å
O ×4 at 0.0000 0.2083 0.1098; neighbours 2 Sb at 2.00 Å, 1 Cu at 2.13 Å
Volume 119.4 Å³ per formula unit, formation energy -1.266 eV/atom

### Pr3Ni4Ge4
Space group Immm (No. 71), 22 atoms in the conventional cell
Cell: a = 4.082 Å, b = 4.156 Å, c = 23.850 Å
Pr ×4 at 0.0000 0.0000 0.6500; neighbours 7 Ge at 3.09–3.62 Å, 8 Ni at 3.15 Å, 6 Pr at 4.08–4.16 Å
Pr ×2 at 0.5000 0.0000 0.0000; neighbours 4 Ni at 3.12 Å, 8 Ge at 3.17 Å, 8 Pr at 4.08–4.16 Å
Ni ×4 at 0.5000 0.0000 0.7506; neighbours 4 Ge at 2.38–2.42 Å, 4 Ni at 2.91 Å, 4 Pr at 3.15 Å
Ni ×4 at 0.0000 0.0000 0.9012; neighbours 3 Ge at 2.35–2.38 Å, 6 Pr at 3.12–3.16 Å
Ge ×4 at 0.0000 0.0000 0.8016; neighbours 5 Ni at 2.38–2.42 Å, 5 Pr at 3.13–3.62 Å
Ge ×4 at 0.5000 0.0000 0.5528; neighbours 2 Ni at 2.35 Å, 1 Ge at 2.52 Å, 6 Pr at 3.09–3.17 Å
Volume 202.3 Å³ per formula unit, formation energy -0.804 eV/atom

### LiYF4
Space group I4_1/a (No. 88), 24 atoms in the conventional cell, origin choice 2
Cell: a = 5.134 Å, c = 10.692 Å
Li ×4 at 0.0000 0.7500 0.8750; neighbours 4 F at 1.88 Å
Y ×4 at 0.5000 0.7500 0.1250; neighbours 8 F at 2.24–2.29 Å
F ×16 at 0.1634 0.0308 0.7939; neighbours 1 Li at 1.88 Å, 2 Y at 2.24–2.29 Å
Volume 70.5 Å³ per formula unit, formation energy -4.077 eV/atom
Same arrangement of atoms: KTlCl4, LaNbO4, HfGeO4